# Crystal structures (computed, ±0.03 eV/atom)

Li4Fe5NbO12
Space group Cm (No. 8), 44 atoms in the conventional cell
Cell: a = 5.157 Å, b = 8.906 Å, c = 9.924 Å, β = 91.03 °
Li ×4 at 0.0925 0.6701 0.7287; neighbours 6 O at 2.02–2.36 Å
Li ×4 at 0.7458 0.6621 0.2880; neighbours 4 O at 1.92–2.01 Å
Nb ×2 at 0.6099 0.5000 0.9539; neighbours 6 O at 1.89–2.15 Å
Fe ×4 at 0.9187 0.8365 0.5041; neighbours 6 O at 2.00–2.08 Å
Fe ×4 at 0.1164 0.6649 0.0182; neighbours 6 O at 1.91–2.16 Å
Fe ×2 at 0.9200 0.5000 0.5070; neighbours 6 O at 1.96–2.09 Å
O ×4 at 0.7749 0.3426 0.0951; neighbours 1 Li at 1.92 Å, 2 Fe at 1.93 Å, 1 Nb at 2.15 Å
O ×4 at 0.9427 0.8271 0.8843; neighbours 1 Nb at 1.89 Å, 2 Fe at 2.15–2.16 Å, 2 Li at 2.23–2.36 Å
O ×4 at 0.0759 0.6739 0.3934; neighbours 2 Li at 1.98–2.01 Å, 3 Fe at 2.00–2.09 Å
O ×4 at 0.7643 0.6730 0.6142; neighbours 3 Fe at 2.00–2.08 Å, 2 Li at 2.02 Å
O ×2 at 0.2462 0.5000 0.6117; neighbours 3 Fe at 1.96–2.02 Å, 2 Li at 2.07 Å
O ×2 at 0.3104 0.5000 0.0907; neighbours 2 Fe at 1.91 Å, 1 Nb at 2.07 Å
O ×2 at 0.9539 0.5000 0.8868; neighbours 1 Nb at 1.91 Å, 2 Fe at 2.13 Å, 2 Li at 2.30 Å
O ×2 at 0.5963 0.5000 0.3978; neighbours 2 Li at 1.97 Å, 3 Fe at 1.97–2.03 Å
Volume 227.9 Å³ per formula unit, formation energy −1.986 eV/atom

Li3Co4S8
Space group R3m (No. 160), 45 atoms in the conventional cell
Cell: a = 6.668 Å, c = 18.720 Å
Li ×9 at 0.8338 0.6676 0.8102; neighbours 4 S at 2.36–2.44 Å
Co ×3 at 0.3333 0.6667 0.6670; neighbours 6 S at 2.26 Å
Co ×9 at 0.0044 0.5022 0.9978; neighbours 6 S at 2.24–2.32 Å
S ×3 at 0.0000 0.0000 0.7316; neighbours 3 Co at 2.32 Å, 3 Li at 2.42 Å
S ×9 at 0.5003 0.4997 0.7301; neighbours 3 Co at 2.26 Å, 2 Li at 2.44 Å
S ×9 at 0.3317 0.1659 0.9363; neighbours 3 Co at 2.26 Å, 1 Li at 2.36 Å
S ×3 at 0.3333 0.6667 0.9347; neighbours 3 Co at 2.24 Å
Volume 240.3 Å³ per formula unit, formation energy −0.736 eV/atom
Same arrangement of atoms: Li3Cr4S8

SnO2
Space group Fd-3m (No. 227), 48 atoms in the conventional cell, origin choice 2
Cell: a = 8.857 Å
Sn ×16 at 0.7500 0.2500 0.0000; neighbours 6 O at 2.08 Å
O ×32 at 0.7661 0.2661 0.7661; neighbours 3 Sn at 2.08 Å
Volume 43.4 Å³ per formula unit, formation energy −1.711 eV/atom
Same arrangement of atoms: CoO2, FeO2, Eu2N, MnO2

* * *

# Crystal structures (±1.2 kcal/mol per atom)

### Nb2O5
Space group P2 (No. 3), 98 atoms in the conventional cell
Cell: a = 19.323 Å, b = 3.826 Å, c = 20.348 Å, β = 115.80 °
Nb ×2; neighbours 6 O at 1.78–2.31 Å
Nb ×2; neighbours 6 O at 1.77–2.27 Å
Nb ×2; neighbours 6 O at 1.80–2.25 Å
Nb ×2; neighbours 6 O at 1.80–2.22 Å
Nb ×2; neighbours 6 O at 1.81–2.23 Å
Nb ×2; neighbours 6 O at 1.81–2.25 Å
Nb ×2; neighbours 6 O at 1.80–2.27 Å
Nb ×2; neighbours 6 O at 1.76–2.46 Å
Nb ×2; neighbours 6 O at 1.77–2.32 Å
Nb ×2; neighbours 6 O at 1.83–2.23 Å
Nb ×2; neighbours 6 O at 1.82–2.20 Å
Nb ×2; neighbours 6 O at 1.77–2.27 Å
Nb ×2; neighbours 6 O at 1.78–2.11 Å
Nb ×1; neighbours 6 O at 1.77–2.06 Å
Nb ×1; neighbours 4 O at 1.83 Å
O ×2; neighbours 2 Nb at 1.89–1.92 Å
O ×2; neighbours 2 Nb at 1.80–2.05 Å
O ×2; neighbours 3 Nb at 1.97–2.25 Å
O ×2; neighbours 3 Nb at 1.86–2.32 Å
O ×2; neighbours 2 Nb at 1.85–2.00 Å
O ×2; neighbours 3 Nb at 1.98–2.23 Å
O ×2; neighbours 3 Nb at 1.98–2.23 Å
O ×2; neighbours 2 Nb at 1.84–1.98 Å
O ×2; neighbours 2 Nb at 1.80–2.06 Å
O ×2; neighbours 2 Nb at 1.82–2.03 Å
O ×2; neighbours 2 Nb at 1.85–1.96 Å
O ×2; neighbours 4 Nb at 2.01–2.46 Å
O ×2; neighbours 2 Nb at 1.81–2.02 Å
O ×2; neighbours 3 Nb at 1.99–2.20 Å
O ×2; neighbours 3 Nb at 1.99–2.22 Å
O ×2; neighbours 2 Nb at 1.78–2.06 Å
O ×2; neighbours 2 Nb at 1.80–2.03 Å
O ×2; neighbours 2 Nb at 1.87–1.97 Å
O ×2; neighbours 3 Nb at 2.00–2.27 Å
O ×2; neighbours 2 Nb at 1.86–1.95 Å
O ×2; neighbours 3 Nb at 1.97–2.27 Å
O ×2; neighbours 2 Nb at 1.81–2.00 Å
O ×2; neighbours 2 Nb at 1.83–1.99 Å
O ×2; neighbours 2 Nb at 1.77–2.15 Å
O ×2; neighbours 3 Nb at 1.96–2.27 Å
O ×1; neighbours 2 Nb at 1.77–2.06 Å
O ×2; neighbours 2 Nb at 1.83–2.02 Å
O ×2; neighbours 2 Nb at 1.83–1.98 Å
O ×2; neighbours 2 Nb at 1.81–2.02 Å
O ×2; neighbours 2 Nb at 1.78–2.12 Å
O ×2; neighbours 2 Nb at 1.77–2.15 Å
O ×2; neighbours 2 Nb at 1.76–2.22 Å
O ×2; neighbours 3 Nb at 1.95–2.25 Å
O ×2; neighbours 2 Nb at 1.77–2.11 Å
O ×1; neighbours 2 Nb at 1.90 Å
O ×2; neighbours 3 Nb at 1.96–2.31 Å
Volume 96.7 Å³ per formula unit, formation energy -455 kcal/mol

### Li2FeVP4O14
Space group P1 (No. 1), 44 atoms in the conventional cell
Cell: a = 7.025 Å, b = 9.390 Å, c = 9.391 Å, α = 118.55 °, β = 100.54 °, γ = 100.53 °
Li ×1; neighbours 4 O at 1.93–2.05 Å
Li ×1; neighbours 4 O at 1.94–2.04 Å
Li ×1; neighbours 4 O at 1.95–2.02 Å
Li ×1; neighbours 4 O at 1.93–2.03 Å
V ×1; neighbours 6 O at 1.95–2.03 Å
V ×1; neighbours 6 O at 1.95–2.04 Å
Fe ×1; neighbours 6 O at 1.94–2.06 Å
Fe ×1; neighbours 6 O at 1.95–2.06 Å
P ×1; neighbours 4 O at 1.51–1.60 Å
P ×1; neighbours 4 O at 1.51–1.59 Å
P ×1; neighbours 4 O at 1.50–1.60 Å
P ×1; neighbours 4 O at 1.51–1.61 Å
P ×1; neighbours 4 O at 1.50–1.60 Å
P ×1; neighbours 4 O at 1.50–1.60 Å
P ×1; neighbours 4 O at 1.51–1.59 Å
P ×1; neighbours 4 O at 1.51–1.60 Å
O ×1; neighbours 1 P at 1.52 Å, 1 Fe at 1.94 Å
O ×1; neighbours 1 P at 1.51 Å, 1 Li at 1.94 Å, 1 Fe at 2.04 Å
O ×1; neighbours 1 P at 1.52 Å, 1 Li at 2.01 Å, 1 Fe at 2.03 Å
O ×1; neighbours 1 P at 1.51 Å, 1 Fe at 2.00 Å, 1 Li at 2.05 Å
O ×1; neighbours 1 P at 1.50 Å, 1 Fe at 1.95 Å
O ×1; neighbours 1 P at 1.51 Å, 1 Li at 1.94 Å, 1 Fe at 2.06 Å
O ×1; neighbours 1 P at 1.52 Å, 1 Li at 2.01 Å, 1 Fe at 2.03 Å
O ×1; neighbours 1 P at 1.51 Å, 1 Li at 2.01 Å, 1 V at 2.02 Å
O ×1; neighbours 1 P at 1.52 Å, 1 Li at 1.96 Å, 1 V at 2.00 Å
O ×1; neighbours 1 P at 1.51 Å, 1 Li at 1.93 Å, 1 Fe at 2.04 Å
O ×1; neighbours 1 P at 1.52 Å, 1 V at 1.95 Å
O ×1; neighbours 1 P at 1.51 Å, 1 Fe at 1.95 Å
O ×1; neighbours 2 P at 1.60 Å
O ×1; neighbours 2 P at 1.60 Å
O ×1; neighbours 2 P at 1.59 Å
O ×1; neighbours 1 P at 1.52 Å, 1 V at 1.95 Å
O ×1; neighbours 1 P at 1.52 Å, 1 Li at 1.95 Å, 1 V at 2.01 Å
O ×1; neighbours 1 P at 1.51 Å, 1 Li at 2.01 Å, 1 V at 2.03 Å
O ×1; neighbours 1 P at 1.51 Å, 1 Li at 1.93 Å, 1 Fe at 2.06 Å
O ×1; neighbours 1 P at 1.52 Å, 1 Li at 1.95 Å, 1 V at 2.01 Å
O ×1; neighbours 1 P at 1.50 Å, 1 Fe at 1.95 Å
O ×1; neighbours 1 P at 1.50 Å, 1 V at 1.96 Å
O ×1; neighbours 1 P at 1.51 Å, 1 V at 2.04 Å, 1 Li at 2.04 Å
O ×1; neighbours 1 P at 1.51 Å, 1 Fe at 1.99 Å, 1 Li at 2.03 Å
O ×1; neighbours 1 P at 1.51 Å, 1 Li at 2.02 Å, 1 V at 2.03 Å
O ×1; neighbours 1 P at 1.51 Å, 1 V at 1.95 Å
O ×1; neighbours 1 P at 1.52 Å, 1 Li at 1.94 Å, 1 V at 2.02 Å
O ×1; neighbours 2 P at 1.59 Å
Volume 254.0 Å³ per formula unit, formation energy -1278 kcal/mol

### Li3Mn3TeO8
Space group P-1 (No. 2), 15 atoms in the conventional cell
Cell: a = 5.964 Å, b = 6.014 Å, c = 6.041 Å, α = 61.58 °, β = 61.84 °, γ = 62.60 °
Li ×1; neighbours 6 O at 2.06–2.43 Å
Li ×1; neighbours 6 O at 2.12–2.19 Å
Li ×1; neighbours 6 O at 2.11–2.24 Å
Mn ×1; neighbours 6 O at 1.89–2.31 Å
Mn ×1; neighbours 6 O at 2.13–2.23 Å
Mn ×1; neighbours 6 O at 2.15–2.21 Å
Te ×1; neighbours 6 O at 1.91–1.94 Å
O ×2; neighbours 3 Mn at 1.89–2.15 Å, 3 Li at 2.17–2.43 Å
O ×2; neighbours 1 Te at 1.91 Å, 2 Li at 2.11–2.19 Å, 2 Mn at 2.18 Å
O ×2; neighbours 1 Te at 1.91 Å, 2 Li at 2.06–2.14 Å, 2 Mn at 2.21–2.31 Å
O ×2; neighbours 1 Te at 1.94 Å, 2 Mn at 2.05–2.23 Å, 2 Li at 2.12–2.24 Å
Volume 160.1 Å³ per formula unit, formation energy -675 kcal/mol

### SrTb3
Space group I4/mmm (No. 139), 8 atoms in the conventional cell
Cell: a = 5.206 Å, c = 10.327 Å
Sr ×2; neighbours 12 Tb at 3.67 Å
Tb ×4; neighbours 4 Sr at 3.67 Å, 8 Tb at 3.67 Å
Tb ×2; neighbours 8 Tb at 3.67 Å, 4 Sr at 3.68 Å
Volume 139.9 Å³ per formula unit, formation energy 21 kcal/mol
Same arrangement of atoms: Cd3Al, Eu3Ti, PdAu3, Rb3Ba

### MgV6O15
Space group Cm (No. 8), 44 atoms in the conventional cell
Cell: a = 15.266 Å, b = 3.575 Å, c = 10.044 Å, β = 111.24 °
Mg ×2; neighbours 5 O at 1.98–2.25 Å
V ×2; neighbours 6 O at 1.66–2.22 Å
V ×2; neighbours 6 O at 1.58–2.32 Å
V ×2; neighbours 6 O at 1.60–2.60 Å
V ×2; neighbours 6 O at 1.67–2.31 Å
V ×2; neighbours 6 O at 1.58–2.43 Å
V ×2; neighbours 6 O at 1.68–2.65 Å
O ×2; neighbours 4 V at 1.89–2.31 Å
O ×2; neighbours 2 V at 1.66–2.60 Å, 1 Mg at 1.98 Å
O ×2; neighbours 3 V at 1.88–2.01 Å
O ×2; neighbours 3 V at 1.88–2.00 Å
O ×2; neighbours 3 V at 1.76–2.22 Å
O ×2; neighbours 1 V at 1.60 Å
O ×2; neighbours 1 V at 1.67 Å, 2 Mg at 2.25 Å
O ×2; neighbours 1 V at 1.58 Å
O ×2; neighbours 2 V at 1.67–1.94 Å
O ×2; neighbours 1 V at 1.68 Å, 2 Mg at 2.19 Å
O ×2; neighbours 3 V at 1.83–2.00 Å
O ×2; neighbours 3 V at 1.88–2.00 Å
O ×2; neighbours 3 V at 1.88–1.93 Å
O ×2; neighbours 2 V at 1.58–2.65 Å
O ×2; neighbours 4 V at 1.84–2.43 Å
Volume 255.4 Å³ per formula unit, formation energy -1236 kcal/mol

### ZnS
Space group P1 (No. 1), 100 atoms in the conventional cell
Cell: a = 12.182 Å, b = 12.987 Å, c = 13.570 Å, α = 90.90 °, β = 95.41 °, γ = 90.01 °
Zn: neighbours 0 to 5 S at 2.22–2.80 Å, 0 to 2 Zn at 2.41–2.48 Å
S: neighbours 1 to 5 Zn at 2.22–2.80 Å, 0 to 2 S at 2.05–2.11 Å
Volume 42.7 Å³ per formula unit, formation energy -26 kcal/mol